## Polymorphs of Sr2CaMoO6 (computed, from a machine-learned potential, ±6 kJ/mol)

1) C2/m, 136.3 Å³ per formula unit, relative energy 10.5 kJ/mol
   Sr: 12 O at 2.49–3.36 Å
   Ca: 6 O at 2.26–2.29 Å
   Mo: 6 O at 1.91 Å
   O: 1 Mo at 1.91 Å, 1 Ca at 2.26 Å, 4 Sr at 2.56–3.30 Å
   O: 1 Mo at 1.91 Å, 1 Ca at 2.29 Å, 4 Sr at 2.49–3.36 Å
2) P2_1/c, 136.1 Å³ per formula unit, relative energy 0.0 kJ/mol
   Sr: 9 O at 2.49–3.31 Å
   Ca: 6 O at 2.28–2.30 Å
   Mo: 6 O at 1.91 Å
   O: 1 Mo at 1.91 Å, 1 Ca at 2.28 Å, 3 Sr at 2.49–3.31 Å
   O: 1 Mo at 1.92 Å, 1 Ca at 2.30 Å, 3 Sr at 2.52–2.88 Å
   O: 1 Mo at 1.91 Å, 1 Ca at 2.28 Å, 3 Sr at 2.51–2.85 Å
3) Fm-3m, 138.3 Å³ per formula unit, relative energy 66.5 kJ/mol
   Sr: 12 O at 2.91 Å
   Ca: 6 O at 2.21 Å
   Mo: 6 O at 1.90 Å
   O: 1 Mo at 1.90 Å, 1 Ca at 2.21 Å, 4 Sr at 2.91 Å

## Polymorphs of Sr2CaN2 (±0.8 kcal/mol)

1) P-3m1, 115.2 Å³ per formula unit, relative energy 0.0 kcal/mol
   Sr: 3 N at 2.46 Å
   Ca: 6 N at 2.68 Å
   N: 3 Sr at 2.46 Å, 3 Ca at 2.68 Å

2) Cmce, 136.5 Å³ per formula unit, relative energy 21.1 kcal/mol
   Sr: 3 N at 2.49 Å
   Sr: 5 N at 2.54–3.04 Å
   Ca: 2 N at 2.19–2.24 Å
   N: 1 Ca at 2.24 Å, 4 Sr at 2.49–3.04 Å
   N: 1 Ca at 2.19 Å, 4 Sr at 2.50–2.85 Å

## Polymorphs of Sr2CaTi3O9 (±7 meV/atom)

1) P4/mmm, 174.1 Å³ per formula unit, relative energy 11 meV/atom
   Sr: 12 O at 2.74–2.76 Å
   Ca: 12 O at 2.71–2.74 Å
   Ti: 6 O at 1.91–1.95 Å
   O: 2 Ti at 1.91–1.95 Å, 0 to 4 Ca at 2.71–2.74 Å, 0 to 4 Sr at 2.74–2.76 Å
2) P1, 174.0 Å³ per formula unit, relative energy 0 meV/atom
   Sr: 12 O at 2.48–3.10 Å
   Ca: 12 O at 2.42–3.12 Å
   Ti: 6 O at 1.86–2.08 Å
   O: 2 Ti at 1.86–2.08 Å, 0 to 4 Ca at 2.42–3.12 Å, 0 to 4 Sr at 2.48–3.10 Å
3) Pm, 174.0 Å³ per formula unit, relative energy 0 meV/atom
   Sr: 12 O at 2.47–3.09 Å
   Ca: 12 O at 2.41–3.14 Å
   Ti: 6 O at 1.85–2.09 Å
   O: 2 Ti at 1.85–2.09 Å, 0 to 4 Ca at 2.41–3.14 Å, 0 to 4 Sr at 2.47–3.09 Å